Coordination of Os by N alone, 78 crystal sites (computed, from a machine-learned potential)

neighbours  share
4           68%
6           14%
3           6%
5           5%
2           4%
1           3%


Polymorphs of Na3Os (±3 kJ/mol)

A) P4_2/mnm, 105.0 Å³ per formula unit, energy above the lowest 17.0 kJ/mol; a = 9.294 Å, c = 4.862 Å
   Na (0.964, 0.695, 0.500): 3 Os at 3.03–3.05 Å, 9 Na at 3.27–3.68 Å
   Na (0.380, 0.380, 0.500): 7 Na at 3.16–3.31 Å, 4 Os at 3.18–3.30 Å
   Os (0.290, 0.710, 0.500): 10 Na at 3.03–3.30 Å
B) Fm-3m, 93.4 Å³ per formula unit, energy above the lowest 0.0 kJ/mol; a = 7.203 Å
   Na (0.750, 0.750, 0.750): 4 Os at 3.12 Å, 10 Na at 3.12–3.60 Å
   Na (0.000, 0.000, 0.000): 8 Na at 3.12 Å, 6 Os at 3.60 Å
   Os (0.500, 0.500, 0.500): 14 Na at 3.12–3.60 Å
C) P6_3/mmc, 94.9 Å³ per formula unit, energy above the lowest 0.0 kJ/mol; a = 6.444 Å, c = 5.276 Å
   Na (0.823, 0.177, 0.750): 8 Na at 3.01–3.43 Å, 4 Os at 3.16–3.22 Å
   Os (0.667, 0.333, 0.250): 12 Na at 3.16–3.22 Å


Polymorphs of NbOs3 (±7 meV/atom)

A) Pm-3m, 59.1 Å³ per formula unit, energy above the lowest 0 meV/atom
   Nb: 12 Os at 2.76 Å, 6 Nb at 3.90 Å
   Os: 4 Nb at 2.76 Å, 8 Os at 2.76 Å

B) P-6m2, 59.3 Å³ per formula unit, energy above the lowest 114 meV/atom
   Nb: 6 Nb at 2.75 Å, 6 Os at 2.87 Å
   Os: 12 Os at 2.65–2.75 Å
   Os: 9 Os at 2.65–2.75 Å, 3 Nb at 2.87 Å


Nb2GOs (Fm-3m), G = Cr, Mo and W (±0.05 eV/atom)

Nb2CrOs: a 6.264 Å; energy of formation -0.203 eV/atom. Nb2MoOs: a 6.362 Å; energy of formation -0.286 eV/atom. Nb2WOs: a 6.375 Å; energy of formation -0.197 eV/atom.


Polymorphs of Nb2CrOs (±3 kJ/mol)

A) Pm, 61.5 Å³ per formula unit, relative energy 62.1 kJ/mol; a = 2.766 Å, b = 4.397 Å, c = 5.145 Å, β = 100.5 °
   Nb (0.381, 0.500, 0.986): 4 Cr at 2.64–3.13 Å, 4 Os at 2.64–3.20 Å, 6 Nb at 2.77–3.17 Å
   Nb (0.129, 0.000, 0.260): 4 Cr at 2.65–3.14 Å, 4 Os at 2.67–3.11 Å, 6 Nb at 2.77–3.17 Å
   Cr (0.616, 0.000, 0.755): 8 Nb at 2.64–3.14 Å, 4 Os at 2.73–3.13 Å, 2 Cr at 2.77 Å
   Os (0.874, 0.500, 0.498): 8 Nb at 2.64–3.20 Å, 4 Cr at 2.73–3.13 Å, 2 Os at 2.77 Å

B) Fm-3m, 61.4 Å³ per formula unit, relative energy 0.0 kJ/mol; a = 6.264 Å
   Nb (0.250, 0.750, 0.750): 4 Cr at 2.71 Å, 4 Os at 2.71 Å, 6 Nb at 3.13 Å
   Cr (0.000, 0.500, 0.000): 8 Nb at 2.71 Å, 6 Os at 3.13 Å
   Os (0.000, 0.000, 0.000): 8 Nb at 2.71 Å, 6 Cr at 3.13 Å


Lowest-energy products of mixtures of solids, 0 K

3 OsO2 + 2 W -> 3 Os + 2 WO3   -8.78 ± 0.2 eV
CuBr2 + AcBr3: no products of lower energy found
GeS2 + 4 K -> Ge + 2 K2S   -6.20 ± 0.2 eV
3 Hg2Br2 + 2 PBr3 -> 2 P + 6 HgBr2   -0.92 ± 0.4 eV
CuF2 + Tc: no products of lower energy found
AcBr3 + AsBr3: no products of lower energy found


OsO2 + B2O3: no products of lower energy found
CoS + Sr ⟶ Co + SrS   -4.12 ± 0.1 eV
PdS + TcS2: no products of lower energy found
TbN + Ca3N2: no products of lower energy found


OsO2 + CeO2: no products of lower energy found
ZrSe2 + PbSe2 ⟶ PbSe + ZrSe3   -41 ± 17 kJ/mol
RuO2 + Pm2O3: no products of lower energy found
Sb2Te3 + SnTe: no products of lower energy found
Er2O3 + Th: no products of lower energy found
AcN + PmN: no products of lower energy found
2 TmBr3 + 3 Ca ⟶ 2 Tm + 3 CaBr2   -458 ± 20 kJ/mol
GeF4 + Ru: no products of lower energy found
AuF3 + YbF3: no products of lower energy found
MnBr2 + Cd: no products of lower energy found